Relaxed crystal structure (computed, machine-learned potential, ±3 kJ/mol per atom)

### TlScO2
Space group R-3m (No. 166), 12 atoms in the conventional cell
Cell: a = 3.220 Å, c = 19.158 Å
Sc ×3 at 0.3333 0.6667 0.1667
Tl ×3 at 0.0000 0.0000 0.0000
O ×6 at 0.6667 0.3333 0.1115
Volume 57.4 Å³ per formula unit, formation energy -999 kJ/mol
Same arrangement of atoms: KCrO2, CsPrS2, RbErSe2